## Sm oxides (calculated, machine-learned potential, ±3 kJ/mol per atom of the compound)

- SmO: O per Sm 1.00, formation energy per Sm -606 kJ/mol, formation energy per O -606 kJ/mol
- Sm2O3: O per Sm 1.50, formation energy per Sm -909 kJ/mol, formation energy per O -606 kJ/mol

4 SmO + O2 -> 2 Sm2O3: -1213 ± 19 kJ/mol, or -606 per O

---

## Sm iodides

compound  I per Sm  formation energy per Sm (kJ/mol)  formation energy per I (kJ/mol)
SmI2      2.00      -534                              -267
SmI3      3.00      -587                              -196

2 SmI2 + I2 -> 2 SmI3: -106 ± 15 kJ/mol, or -53 per I

---

## Sm hydrides (±5 kJ/mol per atom of the compound)

compound: SmH2, SmH3
H per Sm: 2.00, 3.00
formation energy per Sm (kJ/mol): -203, -239
formation energy per H (kJ/mol): -101, -80

2 SmH2 + H2 -> 2 SmH3: -73 ± 40 kJ/mol, or -36 per H

---

## Sn sulfides (±0.7 kcal/mol per atom of the compound)

{"compound": "SnS", "S per Sn": "1.00", "formation energy per Sn (kcal/mol)": "−24", "formation energy per S (kcal/mol)": "−24"}
{"compound": "Sn2S3", "S per Sn": "1.50", "formation energy per Sn (kcal/mol)": "−30", "formation energy per S (kcal/mol)": "−20"}
{"compound": "SnS2", "S per Sn": "2.00", "formation energy per Sn (kcal/mol)": "−36", "formation energy per S (kcal/mol)": "−18"}

2 SnS + S → Sn2S3: −11 ± 4 kcal/mol, or −11 per S
Sn2S3 + S -> 2 SnS2: −11 ± 5 kcal/mol, or −11 per S

---

## Sn fluorides

{"compound": "SnF2", "F per Sn": "2.00", "formation energy per Sn (kcal/mol)": "-163", "formation energy per F (kcal/mol)": "-82"}
{"compound": "Sn3F8", "F per Sn": "2.67", "formation energy per Sn (kcal/mol)": "-214", "formation energy per F (kcal/mol)": "-80"}
{"compound": "SnF3", "F per Sn": "3.00", "formation energy per Sn (kcal/mol)": "-234", "formation energy per F (kcal/mol)": "-78"}
{"compound": "SnF4", "F per Sn": "4.00", "formation energy per Sn (kcal/mol)": "-298", "formation energy per F (kcal/mol)": "-74"}

3 SnF2 + F2 → Sn3F8: -154 ± 5 kcal/mol, or -77 per F

---

## Sn selenides

| compound | Se per Sn | formation energy per Sn (kcal/mol) | formation energy per Se (kcal/mol) |
| --- | --- | --- | --- |
| SnSe | 1.00 | −23 | −23 |
| SnSe2 | 2.00 | −30 | −15 |

SnSe + Se → SnSe2: −7 ± 3 kcal/mol, or −7 per Se